Crystal structures (computed, ±3 kJ/mol per atom)

### Li2Co3NbO8
Space group P6_3mc (No. 186), 28 atoms in the conventional cell
Cell: a = 5.684 Å, c = 9.260 Å
Li ×2 at 0.6667 0.3333 0.3982
Li ×2 at 0.0000 0.0000 0.4961
Nb ×2 at 0.6667 0.3333 0.9952
Co ×6 at 0.8304 0.6608 0.7158
O ×6 at 0.8356 0.6712 0.0980
O ×6 at 0.5180 0.4820 0.8351
O ×2 at 0.6667 0.3333 0.6116
O ×2 at 0.0000 0.0000 0.8094
Volume 129.5 Å³ per formula unit, formation energy -2612 kJ/mol

---

### Li4Co3NbO8
Space group P1 (No. 1), 16 atoms in the conventional cell
Cell: a = 5.015 Å, b = 5.572 Å, c = 6.435 Å, α = 89.99 °, β = 89.61 °, γ = 89.90 °
Li ×1 at 0.0083 0.9082 0.6124
Li ×1 at 0.5022 0.5765 0.1344
Li ×1 at 0.0065 0.4431 0.8726
Li ×1 at 0.5027 0.0939 0.3780
Nb ×1 at 0.4956 0.0865 0.8777
Co ×1 at 0.0122 0.9057 0.1477
Co ×1 at 0.4978 0.5785 0.6067
Co ×1 at 0.0068 0.4114 0.3705
O ×1 at 0.6125 0.9261 0.1130
O ×1 at 0.6101 0.9231 0.6430
O ×1 at 0.1174 0.5782 0.1337
O ×1 at 0.1144 0.5772 0.6104
O ×1 at 0.6341 0.4146 0.3699
O ×1 at 0.6096 0.4022 0.8705
O ×1 at 0.1174 0.0944 0.3800
O ×1 at 0.1258 0.0804 0.8793
Volume 179.8 Å³ per formula unit, formation energy -3003 kJ/mol

---

### Li4Co3NbO8
Space group C2/c (No. 15), 64 atoms in the conventional cell
Cell: a = 10.257 Å, b = 5.918 Å, c = 10.237 Å, β = 109.50 °
Li ×4 at 0.5000 0.7477 0.7500
Li ×8 at 0.2545 0.9918 0.2550
Li ×4 at 0.5000 0.2497 0.7500
Nb ×4 at 0.2500 0.7500 0.0000
Co ×4 at 0.5000 0.0000 0.0000
Co ×4 at 0.0000 0.0000 0.5000
Co ×4 at 0.2500 0.7500 0.5000
O ×8 at 0.1138 0.2639 0.1055
O ×8 at 0.3709 0.0141 0.6198
O ×8 at 0.8689 0.0134 0.1203
O ×8 at 0.1325 0.7469 0.1210
Volume 146.4 Å³ per formula unit, formation energy -3088 kJ/mol

---

### LiCoNbO4
Space group P4_322 (No. 95), 28 atoms in the conventional cell
Cell: a = 5.997 Å, c = 8.520 Å
Li ×4 at 0.5000 0.7366 0.0000
Nb ×4 at 0.7520 0.7520 0.6250
Co ×4 at 0.7429 0.0000 0.2500
O ×8 at 0.5012 0.7541 0.2531
O ×8 at 0.7551 0.9966 0.0048
Volume 76.6 Å³ per formula unit, formation energy -1548 kJ/mol

* * *

Crystal structures (±0.03 eV/atom)

### LiCoNbO4
Space group Pnna (No. 52), 28 atoms in the conventional cell
Cell: a = 5.948 Å, b = 6.156 Å, c = 8.561 Å
Li ×4 at 0.7500 0.0000 0.8953; neighbours 4 O at 2.00–2.04 Å
Nb ×4 at 0.7135 0.2500 0.2500; neighbours 6 O at 1.90–2.19 Å
Co ×4 at 0.5000 0.0000 0.5000; neighbours 6 O at 2.02–2.18 Å
O ×8 at 0.7605 0.2690 0.0257; neighbours 1 Nb at 1.94 Å, 1 Li at 2.00 Å, 2 Co at 2.02–2.11 Å
O ×8 at 0.9746 0.5004 0.2540; neighbours 2 Nb at 1.90–2.19 Å, 1 Li at 2.04 Å, 1 Co at 2.18 Å
Volume 78.4 Å³ per formula unit, formation energy -2.279 eV/atom

### Li6Co3NbP6O24
Space group P1 (No. 1), 40 atoms in the conventional cell
Cell: a = 8.349 Å, b = 8.355 Å, c = 8.907 Å, α = 90.47 °, β = 116.97 °, γ = 119.89 °
Li ×1 at 0.0878 0.0683 0.1150; neighbours 3 O at 1.85–1.99 Å
Li ×1 at 0.0612 0.7152 0.1487; neighbours 4 O at 1.92–2.04 Å
Li ×1 at 0.9065 0.4478 0.3730; neighbours 3 O at 1.94–1.97 Å
Li ×1 at 0.9293 0.2840 0.8444; neighbours 4 O at 1.90–2.02 Å
Li ×1 at 0.5698 0.6549 0.8529; neighbours 4 O at 1.90–2.07 Å
Li ×1 at 0.1974 0.9131 0.8542; neighbours 4 O at 1.87–2.07 Å
Nb ×1 at 0.6993 0.8495 0.5456; neighbours 6 O at 1.89–2.05 Å
Co ×1 at 0.2968 0.1477 0.4547; neighbours 6 O at 1.84–2.14 Å
Co ×1 at 0.6774 0.3358 0.0326; neighbours 6 O at 2.06–2.27 Å
Co ×1 at 0.2984 0.6471 0.9505; neighbours 6 O at 2.03–2.14 Å
P ×1 at 0.4857 0.0451 0.2442; neighbours 4 O at 1.51–1.57 Å
P ×1 at 0.1955 0.4453 0.2396; neighbours 4 O at 1.50–1.58 Å
P ×1 at 0.7914 0.7476 0.2341; neighbours 4 O at 1.51–1.58 Å
P ×1 at 0.2022 0.2397 0.7452; neighbours 4 O at 1.51–1.58 Å
P ×1 at 0.7875 0.5438 0.7502; neighbours 4 O at 1.50–1.58 Å
P ×1 at 0.4970 0.9616 0.7426; neighbours 4 O at 1.51–1.58 Å
O ×1 at 0.6881 0.1606 0.8786; neighbours 1 P at 1.53 Å, 1 Li at 1.92 Å, 1 Co at 2.06 Å
O ×1 at 0.3427 0.1898 0.8896; neighbours 1 P at 1.53 Å, 1 Li at 1.94 Å, 1 Co at 2.07 Å
O ×1 at 0.3811 0.1336 0.2807; neighbours 1 P at 1.52 Å, 1 Li at 1.96 Å, 1 Co at 2.00 Å
O ×1 at 0.7712 0.5623 0.9148; neighbours 1 P at 1.55 Å, 2 Li at 2.03 Å, 1 Co at 2.14 Å
O ×1 at 0.6638 0.1843 0.2148; neighbours 1 P at 1.51 Å, 1 Li at 1.96 Å, 1 Co at 2.08 Å
O ×1 at 0.5955 0.9894 0.4117; neighbours 1 P at 1.57 Å, 1 Nb at 1.91 Å
O ×1 at 0.1427 0.2561 0.2780; neighbours 1 P at 1.50 Å, 1 Li at 1.85 Å, 1 Co at 2.07 Å
O ×1 at 0.0400 0.4968 0.2301; neighbours 1 P at 1.53 Å, 2 Li at 1.92–1.97 Å, 1 Co at 2.27 Å
O ×1 at 0.7448 0.5468 0.2258; neighbours 1 P at 1.51 Å, 1 Li at 1.94 Å, 1 Co at 2.11 Å
O ×1 at 0.1694 0.1704 0.5689; neighbours 1 P at 1.52 Å, 1 Co at 1.84 Å
O ×1 at 0.9700 0.1158 0.7206; neighbours 1 P at 1.58 Å, 1 Li at 2.02 Å, 1 Nb at 2.05 Å
O ×1 at 0.5698 0.3954 0.5904; neighbours 1 P at 1.50 Å, 1 Co at 1.92 Å
O ×1 at 0.4283 0.6122 0.3995; neighbours 1 P at 1.58 Å, 1 Nb at 1.89 Å
O ×1 at 0.0113 0.8850 0.2506; neighbours 1 P at 1.54 Å, 2 Li at 1.98 Å, 1 Co at 2.14 Å
O ×1 at 0.8059 0.8209 0.4065; neighbours 1 P at 1.58 Å, 1 Nb at 1.90 Å
O ×1 at 0.2829 0.4506 0.7856; neighbours 1 P at 1.51 Å, 1 Li at 1.90 Å, 1 Co at 2.11 Å
O ×1 at 0.9615 0.5110 0.7818; neighbours 1 P at 1.51 Å, 1 Li at 1.90 Å, 1 Co at 2.10 Å
O ×1 at 0.8613 0.7489 0.7188; neighbours 1 P at 1.58 Å, 1 Nb at 2.04 Å, 1 Li at 2.07 Å
O ×1 at 0.3685 0.9776 0.5639; neighbours 1 P at 1.52 Å, 1 Co at 1.91 Å
O ×1 at 0.3456 0.8344 0.8022; neighbours 1 P at 1.51 Å, 1 Li at 1.87 Å, 1 Co at 2.06 Å
O ×1 at 0.2030 0.4418 0.0725; neighbours 1 P at 1.52 Å, 1 Li at 1.96 Å, 1 Co at 2.05 Å
O ×1 at 0.6016 0.8573 0.7170; neighbours 1 P at 1.58 Å, 1 Nb at 2.05 Å, 1 Li at 2.07 Å
O ×1 at 0.6209 0.7572 0.0785; neighbours 1 P at 1.51 Å, 1 Li at 1.95 Å, 1 Co at 2.03 Å
O ×1 at 0.2981 0.8554 0.0914; neighbours 1 P at 1.54 Å, 2 Li at 2.04 Å, 1 Co at 2.14 Å
Volume 457.5 Å³ per formula unit, formation energy -2.397 eV/atom

### LiCo3NbP6O24
Space group R3 (No. 146), 105 atoms in the conventional cell
Cell: a = 8.049 Å, c = 21.777 Å
Li ×3 at 0.3333 0.6667 0.6860; neighbours 3 O at 2.01 Å
Nb ×3 at 0.0000 0.0000 0.8576; neighbours 6 O at 1.93–1.98 Å
Co ×3 at 0.3333 0.6667 0.8120; neighbours 6 O at 1.90–2.03 Å
Co ×3 at 0.6667 0.3333 0.6821; neighbours 6 O at 1.83–1.87 Å
Co ×3 at 0.6667 0.3333 0.9847; neighbours 6 O at 1.83–1.86 Å
P ×9 at 0.2934 0.0043 0.7446; neighbours 4 O at 1.50–1.56 Å
P ×9 at 0.3469 0.3908 0.9198; neighbours 4 O at 1.51–1.55 Å
O ×9 at 0.2067 0.7554 0.9679; neighbours 1 P at 1.55 Å, 1 Co at 1.83 Å
O ×9 at 0.3671 0.8659 0.7484; neighbours 1 P at 1.50 Å, 1 Li at 2.01 Å, 1 Co at 2.03 Å
O ×9 at 0.4453 0.2107 0.7306; neighbours 1 P at 1.52 Å, 1 Co at 1.87 Å
O ×9 at 0.2035 0.0135 0.8069; neighbours 1 P at 1.56 Å, 1 Nb at 1.93 Å
O ×9 at 0.3600 0.4810 0.8577; neighbours 1 P at 1.51 Å, 1 Co at 1.90 Å
O ×9 at 0.2040 0.1734 0.9152; neighbours 1 P at 1.54 Å, 1 Nb at 1.98 Å
O ×9 at 0.5480 0.4345 0.9364; neighbours 1 P at 1.52 Å, 1 Co at 1.86 Å
O ×9 at 0.7829 0.8752 0.6980; neighbours 1 P at 1.55 Å, 1 Co at 1.83 Å
Volume 407.3 Å³ per formula unit, formation energy -2.028 eV/atom
Same arrangement of atoms: LiCo3SbP6O24, LiSn3SbP6O24, LiSn3NbP6O24

### Li4Co3Nb2Sb3O16
Space group P1 (No. 1), 28 atoms in the conventional cell
Cell: a = 6.052 Å, b = 6.125 Å, c = 9.749 Å, α = 88.57 °, β = 88.66 °, γ = 61.20 °
Li ×1 at 0.6772 0.6648 0.8955; neighbours 4 O at 2.03–2.06 Å
Li ×1 at 0.9820 0.0005 0.9859; neighbours 4 O at 1.79–2.11 Å
Li ×1 at 0.9918 0.0105 0.5030; neighbours 4 O at 1.78–2.06 Å
Li ×1 at 0.3440 0.3163 0.4066; neighbours 4 O at 1.96–2.10 Å
Nb ×1 at 0.6928 0.6771 0.4954; neighbours 6 O at 1.84–2.24 Å
Nb ×1 at 0.3315 0.3579 0.9790; neighbours 6 O at 1.82–2.19 Å
Co ×1 at 0.8258 0.8363 0.2176; neighbours 6 O at 2.04–2.24 Å
Co ×1 at 0.1845 0.6555 0.7099; neighbours 6 O at 2.05–2.16 Å
Co ×1 at 0.6696 0.1757 0.7160; neighbours 6 O at 2.01–2.28 Å
Sb ×1 at 0.3312 0.8245 0.2238; neighbours 5 O at 2.01–2.31 Å
Sb ×1 at 0.8300 0.3437 0.2156; neighbours 6 O at 1.93–2.06 Å
Sb ×1 at 0.1821 0.1616 0.7125; neighbours 6 O at 1.95–2.04 Å
O ×1 at 0.3379 0.8495 0.5958; neighbours 1 Sb at 2.04 Å, 1 Li at 2.06 Å, 1 Nb at 2.11 Å, 1 Co at 2.11 Å
O ×1 at 0.5423 0.4986 0.3537; neighbours 2 Sb at 2.03–2.17 Å, 1 Li at 2.05 Å, 1 Nb at 2.24 Å
O ×1 at 0.6765 0.6541 0.1072; neighbours 2 Sb at 1.96–2.14 Å, 1 Li at 2.06 Å, 1 Co at 2.07 Å
O ×1 at 0.9497 0.0401 0.3225; neighbours 1 Li at 1.78 Å, 2 Sb at 1.93–2.24 Å, 1 Co at 2.04 Å
O ×1 at 0.0117 0.9960 0.8029; neighbours 1 Li at 1.79 Å, 1 Sb at 1.95 Å, 2 Co at 2.01–2.05 Å
O ×1 at 0.8667 0.3259 0.5979; neighbours 1 Li at 1.95 Å, 1 Sb at 2.02 Å, 1 Nb at 2.12 Å, 1 Co at 2.13 Å
O ×1 at 0.5027 0.9578 0.3435; neighbours 1 Sb at 2.01 Å, 1 Li at 2.03 Å, 1 Co at 2.10 Å, 1 Nb at 2.13 Å
O ×1 at 0.9715 0.5046 0.3355; neighbours 1 Sb at 2.00 Å, 1 Li at 2.10 Å, 1 Co at 2.11 Å, 1 Nb at 2.15 Å
O ×1 at 0.1360 0.1886 0.0949; neighbours 2 Sb at 1.99–2.31 Å, 1 Li at 2.11 Å, 1 Nb at 2.19 Å
O ×1 at 0.8463 0.8210 0.5907; neighbours 1 Nb at 1.84 Å, 1 Li at 1.94 Å, 2 Co at 2.15–2.28 Å
O ×1 at 0.0437 0.4540 0.8361; neighbours 1 Sb at 1.99 Å, 1 Li at 2.04 Å, 1 Nb at 2.10 Å, 1 Co at 2.16 Å
O ×1 at 0.4645 0.0378 0.8478; neighbours 1 Sb at 2.01 Å, 1 Li at 2.06 Å, 1 Nb at 2.16 Å, 1 Co at 2.19 Å
O ×1 at 0.3464 0.3200 0.6073; neighbours 1 Sb at 1.95 Å, 1 Li at 1.96 Å, 2 Co at 2.03–2.07 Å
O ×1 at 0.1208 0.6517 0.0597; neighbours 1 Nb at 1.82 Å, 1 Li at 2.00 Å, 1 Co at 2.20 Å
O ×1 at 0.4877 0.4775 0.8512; neighbours 1 Nb at 1.88 Å, 1 Li at 2.03 Å, 2 Co at 2.11–2.14 Å
O ×1 at 0.6529 0.1988 0.1003; neighbours 1 Sb at 2.06 Å, 1 Li at 2.08 Å, 1 Nb at 2.09 Å, 1 Co at 2.24 Å
Volume 316.6 Å³ per formula unit, formation energy -1.928 eV/atom